# Relaxed crystal structures (calculated, from a machine-learned potential, ±0.05 eV/atom)

MgPr2Cd
Space group Fm-3m (No. 225), 16 atoms in the conventional cell
Cell: a = 7.676 Å
Pr ×8 at 0.2500 0.7500 0.7500; neighbours 4 Cd at 3.32 Å, 4 Mg at 3.32 Å, 6 Pr at 3.84 Å
Mg ×4 at 0.5000 0.0000 0.0000; neighbours 8 Pr at 3.32 Å
Cd ×4 at 0.0000 0.0000 0.0000; neighbours 8 Pr at 3.32 Å
Volume 113.1 Å³ per formula unit, formation energy -0.230 eV/atom

MoGe2
Space group I4/mmm (No. 139), 6 atoms in the conventional cell
Cell: a = 3.303 Å, c = 8.195 Å
Ge ×4 at 0.0000 0.0000 0.6620; neighbours 5 Ge at 2.65–2.75 Å, 5 Mo at 2.69–2.77 Å
Mo ×2 at 0.5000 0.5000 0.5000; neighbours 10 Ge at 2.69–2.77 Å, 4 Mo at 3.30 Å
Volume 44.7 Å³ per formula unit, formation energy -0.188 eV/atom

* * *

# Relaxed crystal structures (±0.05 eV per atom)

HoPaO4
Space group P4/mmm (No. 123), 6 atoms in the conventional cell
Cell: a = 3.771 Å, c = 5.334 Å
Ho ×1 at 0.0000 0.0000 0.0000
Pa ×1 at 0.5000 0.5000 0.5000
O ×4 at 0.5000 0.0000 0.7414
Volume 75.9 Å³ per formula unit, formation energy -24.51 eV per formula unit

CaMg5HCP3O16
Space group P-1 (No. 2), 54 atoms in the conventional cell
Cell: a = 6.268 Å, b = 8.644 Å, c = 10.774 Å, α = 95.22 °, β = 100.90 °, γ = 93.38 °
Ca ×2 at 0.1243 0.3180 0.5633
Mg ×2 at 0.0918 0.8184 0.1687
Mg ×2 at 0.3418 0.5322 0.1165
Mg ×2 at 0.3103 0.0360 0.3999
Mg ×2 at 0.5883 0.3518 0.3172
Mg ×2 at 0.6726 0.1364 0.0480
P ×2 at 0.7987 0.0306 0.3292
P ×2 at 0.2133 0.1586 0.1088
P ×2 at 0.3697 0.6692 0.4256
H ×2 at 0.5162 0.8029 0.1624
C ×2 at 0.1468 0.4839 0.8376
O ×2 at 0.0095 0.1090 0.4124
O ×2 at 0.4398 0.2655 0.4636
O ×2 at 0.3687 0.0064 0.5884
O ×2 at 0.3279 0.3165 0.1711
O ×2 at 0.2366 0.7942 0.3634
O ×2 at 0.2197 0.5755 0.4948
O ×2 at 0.4694 0.5738 0.3275
O ×2 at 0.7008 0.1481 0.2383
O ×2 at 0.6777 0.4941 0.0777
O ×2 at 0.1631 0.1257 0.7405
O ×2 at 0.2043 0.0476 0.2107
O ×2 at 0.0268 0.5812 0.1370
O ×2 at 0.3751 0.7618 0.1144
O ×2 at 0.1498 0.5229 0.7267
O ×2 at 0.3462 0.0897 0.0153
O ×2 at 0.9859 0.1787 0.0334
Volume 284.5 Å³ per formula unit, formation energy -76.59 eV per formula unit

MgCuLa2O4
Space group Cm (No. 8), 16 atoms in the conventional cell
Cell: a = 19.518 Å, b = 3.546 Å, c = 3.433 Å, β = 99.12 °
La ×2 at 0.6711 0.0000 0.6662
La ×2 at 0.8252 0.5000 0.3079
Mg ×2 at 0.9848 0.5000 0.4994
Cu ×2 at 0.5676 0.5000 0.0731
O ×2 at 0.9239 0.5000 0.9404
O ×2 at 0.5406 0.5000 0.5487
O ×2 at 0.7935 0.0000 0.7773
O ×2 at 0.6946 0.5000 0.1869
Volume 117.3 Å³ per formula unit, formation energy -20.55 eV per formula unit